## SbCl5 polymorphs (computed, from a machine-learned potential, ±7 meV/atom)

1) P6_3/mmc, 181.6 Å³ per formula unit, relative energy 14 meV/atom; a = 7.301 Å, c = 7.870 Å
   Sb: 5 Cl at 2.28–2.34 Å
   Cl: 1 Sb at 2.28–2.34 Å
2) P2_1/c, 159.9 Å³ per formula unit, relative energy 0 meV/atom; a = 9.445 Å, b = 11.743 Å, c = 12.162 Å, β = 108.5 °
   Sb: 6 Cl at 2.30–2.59 Å
   Cl: 1 to 2 Sb at 2.30–2.59 Å


## Lowest-energy products of mixtures of solids, 0 K

SbCl5 + NiCl2: no products of lower energy found
PmI3 + HoI3: no products of lower energy found
NiCl2 + Pt: no products of lower energy found


SbCl3 + Tm ⟶ Sb + TmCl3   −612 ± 10 kJ/mol
4 TlF + Zr ⟶ 4 Tl + ZrF4   −615 ± 17 kJ/mol
Pm2O3 + Tl: no products of lower energy found
HoI3 + RbI: no products of lower energy found


## Q2LiSbCl6 (Fm-3m), Q = K, Rb and Cs (±0.03 eV/atom)

compound    a (Å)   volume per formula unit (Å³)  Q–Cl distance (Å)  energy of formation (eV/atom)
K2LiSbCl6   10.189  264.4                         3.60               -1.693
Rb2LiSbCl6  10.244  268.8                         3.62               -1.741
Cs2LiSbCl6  10.363  278.2                         3.66               -1.797


## C3SbPCl5O polymorphs (±7 kJ/mol)

1) P1, 256.7 Å³ per formula unit, energy above the lowest 347.8 kJ/mol; a = 8.696 Å, b = 9.129 Å, c = 12.943 Å, α = 89.6 °, β = 88.6 °, γ = 88.4 °
   Sb: 1 O at 1.98 Å, 4 Cl at 2.27–2.33 Å
   P: 1 O at 1.59 Å, 3 C at 1.85–2.01 Å
   C: 1 to 2 C at 1.31–1.38 Å, 1 P at 1.85–2.01 Å, 0 to 1 Cl at 1.70 Å
   Cl: 0 to 1 C at 1.70 Å, 0 to 1 Sb at 2.27–2.33 Å
   O: 1 P at 1.59 Å, 1 Sb at 1.98 Å
2) P2_1/c, 259.0 Å³ per formula unit, energy above the lowest 0.0 kJ/mol; a = 7.938 Å, b = 13.109 Å, c = 11.327 Å, β = 118.5 °
   Sb: 1 O at 1.93 Å, 4 Cl at 2.31 Å
   P: 1 O at 1.61 Å, 1 C at 1.76 Å, 1 Cl at 2.09 Å
   C: 1 to 2 C at 1.22–1.35 Å, 0 to 1 P at 1.76 Å
   Cl: 0 to 1 Sb at 2.31 Å, 0 to 1 P at 2.09 Å
   O: 1 P at 1.61 Å, 1 Sb at 1.93 Å


## Sb8Cl2O11 polymorphs (±14 kJ/mol)

1) P-1, 366.3 Å³ per formula unit, relative energy 0.0 kJ/mol; a = 10.245 Å, b = 11.192 Å, c = 13.870 Å, α = 79.0 °, β = 76.3 °, γ = 73.0 °
   Sb: 3 to 4 O at 1.94–2.45 Å, 0 to 1 Cl at 2.85 Å
   Cl: 0 to 1 Sb at 2.85 Å
   O: 2 to 3 Sb at 1.94–2.45 Å

2) P2_1/c, 393.7 Å³ per formula unit, relative energy 183.7 kJ/mol; a = 10.931 Å, b = 4.132 Å, c = 17.601 Å, β = 98.0 °
   Sb: 2 to 4 O at 1.94–2.25 Å, 0 to 1 Cl at 2.52 Å
   Cl: 1 Sb at 2.52 Å
   O: 2 to 3 Sb at 1.94–2.25 Å

3) P1, 447.7 Å³ per formula unit, relative energy 218.3 kJ/mol; a = 6.801 Å, b = 7.210 Å, c = 18.531 Å, α = 82.3 °, β = 85.1 °, γ = 85.9 °
   Sb: 2 to 3 O at 1.92–2.10 Å, 0 to 1 Cl at 2.40–2.84 Å
   Cl: 1 Sb at 2.40–2.84 Å
   O: 2 to 3 Sb at 1.92–2.10 Å


## Bond lengths by coordination number

bond: Sb(V)–Cl
neighbours: 6
average length, median (Å): 2.37
average length, middle 80% (Å): 2.37–2.44
crystals: 5
example: KSbCl6


| bond | neighbours | average length, median (Å) | average length, middle 80% (Å) | crystals | example |
| --- | --- | --- | --- | --- | --- |
| Sb–Cl | 3 | 2.36 | 2.35–2.40 | 8 | C9Sb2N3Cl9 |
| Sb–Cl | 4 | 2.51 | 2.23–2.54 | 8 | C6H24Cl9N3Sb2 |
| Sb–Cl | 5 | 2.31 | 2.30–2.31 | 5 | CSbNCl5 |
| Sb–Cl | 6 | 2.40 | 2.37–2.62 | 90 | H5SbCl6O2 |